Polymorphs of KMn4P3O12 (computed, ±3 kcal/mol)

a) Pnnm, 260.3 Å³ per formula unit, energy above the lowest 0.0 kcal/mol
   K: 8 O at 2.76–3.24 Å
   Mn: 5 to 6 O at 2.02–2.51 Å
   P: 4 O at 1.51–1.58 Å
   O: 1 P at 1.51–1.58 Å, 1 to 3 Mn at 2.02–2.51 Å, 0 to 2 K at 2.76–3.24 Å

b) Pnma, 260.2 Å³ per formula unit, energy above the lowest 0.1 kcal/mol
   K: 8 O at 2.66–3.30 Å
   Mn: 5 to 6 O at 2.04–2.63 Å
   P: 4 O at 1.51–1.58 Å
   O: 1 P at 1.51–1.58 Å, 1 to 3 Mn at 2.04–2.63 Å, 0 to 2 K at 2.66–3.30 Å

---

Polymorphs of KMn8O16 (±4 kcal/mol)

1) P-1, 271.7 Å³ per formula unit, relative energy 0.0 kcal/mol
   K: 12 O at 2.86–3.29 Å
   Mn: 6 O at 1.87–1.92 Å
   O: 3 Mn at 1.87–1.92 Å, 0 to 1 K at 2.86–3.29 Å

2) P4/n, 271.8 Å³ per formula unit, relative energy 0.1 kcal/mol
   K: 12 O at 2.86–3.29 Å
   Mn: 6 O at 1.87–1.92 Å
   O: 3 Mn at 1.87–1.92 Å, 0 to 1 K at 2.86–3.29 Å

---

Polymorphs of KMnCl3 (±0.8 kcal/mol)

A) Pnma, 120.9 Å³ per formula unit, relative energy 0.9 kcal/mol; a = 7.063 Å, b = 9.904 Å, c = 6.912 Å
   K (0.556, 0.750, 0.985): 9 Cl at 3.10–3.87 Å
   Mn (0.500, 0.500, 0.500): 6 Cl at 2.52 Å
   Cl (0.795, 0.964, 0.704): 2 Mn at 2.53 Å, 3 K at 3.10–3.38 Å
   Cl (0.992, 0.750, 0.071): 2 Mn at 2.52 Å, 3 K at 3.10–3.87 Å
B) Pnma, 119.1 Å³ per formula unit, relative energy 0.0 kcal/mol; a = 8.716 Å, b = 3.845 Å, c = 14.214 Å
   K (0.566, 0.250, 0.324): 9 Cl at 3.15–3.76 Å
   Mn (0.167, 0.750, 0.445): 6 Cl at 2.42–2.61 Å
   Cl (0.520, 0.750, 0.899): 3 Mn at 2.56–2.61 Å, 2 K at 3.25–3.76 Å
   Cl (0.671, 0.750, 0.493): 2 Mn at 2.55 Å, 3 K at 3.21–3.33 Å
   Cl (0.716, 0.250, 0.710): 1 Mn at 2.42 Å, 4 K at 3.15 Å

---

Polymorphs of KMnF3 (±7 meV/atom)

a) Pnma, 71.8 Å³ per formula unit, relative energy 0 meV/atom; a = 5.868 Å, b = 8.321 Å, c = 5.880 Å
   K (0.985, 0.750, 0.002): 12 F at 2.70–3.27 Å
   Mn (0.000, 0.500, 0.500): 6 F at 2.09 Å
   F (0.724, 0.978, 0.276): 2 Mn at 2.10 Å, 4 K at 2.70–3.27 Å
   F (0.505, 0.750, 0.958): 2 Mn at 2.09 Å, 4 K at 2.71–3.18 Å
b) I4/mcm, 71.8 Å³ per formula unit, relative energy 0 meV/atom; a = 5.850 Å, c = 8.388 Å
   K (0.000, 0.500, 0.250): 12 F at 2.74–3.17 Å
   Mn (0.000, 0.000, 0.000): 6 F at 2.09 Å
   F (0.000, 0.000, 0.250): 2 Mn at 2.10 Å, 4 K at 2.92 Å
   F (0.287, 0.787, 0.000): 2 Mn at 2.09 Å, 4 K at 2.74–3.17 Å
c) Pm-3m, 72.3 Å³ per formula unit, relative energy 3 meV/atom; a = 4.167 Å
   K (0.500, 0.500, 0.500): 12 F at 2.95 Å
   Mn (0.000, 0.000, 0.000): 6 F at 2.08 Å
   F (0.500, 0.000, 0.000): 2 Mn at 2.08 Å, 4 K at 2.95 Å
d) Imma, 71.9 Å³ per formula unit, relative energy 0 meV/atom; a = 5.870 Å, b = 8.288 Å, c = 5.912 Å
   K (0.000, 0.750, 0.003): 12 F at 2.68–3.23 Å
   Mn (0.000, 0.500, 0.500): 6 F at 2.09 Å
   F (0.500, 0.750, 0.951): 2 Mn at 2.09 Å, 4 K at 2.68–3.23 Å
   F (0.750, 0.526, 0.250): 2 Mn at 2.09 Å, 4 K at 2.78–3.10 Å
e) P2_1/m, 71.8 Å³ per formula unit, relative energy 0 meV/atom; a = 5.870 Å, b = 8.322 Å, c = 5.878 Å, β = 90.1 °
   K (0.985, 0.250, 0.503): 12 F at 2.71–3.28 Å
   K (0.485, 0.250, 0.999): 12 F at 2.69–3.25 Å
   Mn (0.000, 0.000, 0.000): 6 F at 2.09 Å
   Mn (0.500, 0.000, 0.500): 6 F at 2.09 Å
   F (0.010, 0.250, 0.041): 2 Mn at 2.10 Å, 4 K at 2.72–3.17 Å
   F (0.500, 0.250, 0.458): 2 Mn at 2.09 Å, 4 K at 2.70–3.18 Å
   F (0.724, 0.024, 0.776): 2 Mn at 2.09 Å, 4 K at 2.69–3.28 Å
   F (0.224, 0.019, 0.724): 2 Mn at 2.10 Å, 4 K at 2.71–3.25 Å